Relaxed crystal structures (computed, ±0.05 eV per atom)

Li3SbN2
Space group I4_1/amd (No. 141), 48 atoms in the conventional cell
Cell: a = 6.913 Å, c = 17.593 Å
Li ×8; neighbours 2 N at 1.94 Å
Li ×16; neighbours 2 N at 1.92 Å
Sb ×8; neighbours 2 N at 1.94 Å
N ×16; neighbours 3 Li at 1.92–1.94 Å, 1 Sb at 1.94 Å
Volume 105.1 Å³ per formula unit, formation energy −0.50 eV per formula unit

LiSbN2
Space group Pna2_1 (No. 33), 16 atoms in the conventional cell
Cell: a = 5.687 Å, b = 6.830 Å, c = 5.340 Å
Li ×4; neighbours 4 N at 2.08–2.11 Å
Sb ×4; neighbours 4 N at 1.97 Å
N ×4; neighbours 2 Sb at 1.97 Å, 2 Li at 2.09–2.11 Å
N ×4; neighbours 2 Sb at 1.97 Å, 2 Li at 2.08–2.11 Å
Volume 51.8 Å³ per formula unit, formation energy −0.05 eV per formula unit

LiSbN2
Space group I-42d (No. 122), 16 atoms in the conventional cell
Cell: a = 4.790 Å, c = 9.051 Å
Li ×4; neighbours 4 N at 2.09 Å
Sb ×4; neighbours 4 N at 1.98 Å
N ×8; neighbours 2 Sb at 1.98 Å, 2 Li at 2.09 Å
Volume 51.9 Å³ per formula unit, formation energy 0.02 eV per formula unit

Li3ScN2
Space group Ia-3 (No. 206), 96 atoms in the conventional cell
Cell: a = 9.981 Å
Li ×48; neighbours 4 N at 2.06–2.40 Å
Sc ×16; neighbours 4 N at 2.11 Å
N ×8; neighbours 2 Sc at 2.11 Å, 6 Li at 2.21 Å
N ×24; neighbours 6 Li at 2.06–2.40 Å, 2 Sc at 2.11 Å
Volume 62.1 Å³ per formula unit, formation energy −6.12 eV per formula unit

Li6N4Se
Space group P4_2/nmc (No. 137), 22 atoms in the conventional cell
Cell: a = 6.457 Å, c = 4.833 Å
Li ×4; neighbours 4 N at 1.98–2.23 Å
Li ×8; neighbours 4 N at 2.04–2.10 Å
Se ×2; neighbours 4 N at 1.77 Å
N ×8; neighbours 1 Se at 1.77 Å, 6 Li at 1.98–2.23 Å
Volume 100.8 Å³ per formula unit, formation energy −4.35 eV per formula unit

LiSi2N3
Space group Cmc2_1 (No. 36), 24 atoms in the conventional cell
Cell: a = 9.180 Å, b = 5.270 Å, c = 4.764 Å
Li ×4; neighbours 4 N at 2.05–2.18 Å
Si ×8; neighbours 4 N at 1.68–1.76 Å
N ×8; neighbours 3 Si at 1.75 Å, 1 Li at 2.18 Å
N ×4; neighbours 2 Si at 1.68 Å, 2 Li at 2.05–2.09 Å
Volume 57.6 Å³ per formula unit, formation energy −7.76 eV per formula unit